## Crystal structures (calculated, ±0.07 eV per atom)

LiSc4Si4O14
Space group F-43m (No. 216), 92 atoms in the conventional cell
Cell: a = 9.365 Å
Li ×4 at 0.2500 0.2500 0.2500; neighbours 6 O at 1.84 Å, 4 Si at 2.13 Å
Sc ×16 at 0.8749 0.3749 0.1251; neighbours 8 O at 2.03–2.36 Å
Si ×16 at 0.8811 0.3811 0.6189; neighbours 6 O at 1.73–1.84 Å, 1 Li at 2.13 Å
O ×24 at 0.2500 0.4469 0.2500; neighbours 2 Si at 1.84 Å, 1 Li at 1.84 Å, 2 Sc at 2.35 Å
O ×24 at 0.0000 0.6960 0.5000; neighbours 2 Si at 1.73 Å, 2 Sc at 2.36 Å
O ×4 at 0.7500 0.2500 0.2500; neighbours 4 Sc at 2.03 Å
O ×4 at 0.5000 0.5000 0.5000; neighbours 4 Sc at 2.03 Å
Volume 205.4 Å³ per formula unit, formation energy −74.47 eV per formula unit

BaLaCrTiO6
Space group Pmma (No. 51), 40 atoms in the conventional cell
Cell: a = 5.559 Å, b = 3.917 Å, c = 22.076 Å
Ba ×2 at 0.7500 0.5000 0.8077; neighbours 12 O at 2.78–2.85 Å
Ba ×2 at 0.2500 0.5000 0.9361; neighbours 12 O at 2.78–2.89 Å
La ×2 at 0.7500 0.5000 0.3182; neighbours 12 O at 2.65–2.78 Å
La ×2 at 0.7500 0.5000 0.5618; neighbours 12 O at 2.58–2.78 Å
Ti ×2 at 0.7500 0.0000 0.9359; neighbours 6 O at 1.96–1.98 Å
Ti ×2 at 0.7500 0.0000 0.1924; neighbours 6 O at 1.93–1.99 Å
Cr ×2 at 0.7500 0.0000 0.4390; neighbours 6 O at 1.94–1.96 Å
Cr ×2 at 0.2500 0.0000 0.3162; neighbours 6 O at 1.94–1.98 Å
O ×4 at 0.5006 0.0000 0.8719; neighbours 2 Ti at 1.98 Å, 4 Ba at 2.79 Å
O ×2 at 0.0000 0.0000 0.0000; neighbours 2 Ti at 1.98 Å, 4 Ba at 2.79 Å
O ×4 at 0.5002 0.0000 0.3776; neighbours 2 Cr at 1.94 Å, 4 La at 2.73 Å
O ×4 at 0.9864 0.0000 0.2562; neighbours 1 Ti at 1.93 Å, 1 Cr at 1.98 Å, 2 La at 2.73 Å, 2 Ba at 2.82 Å
O ×2 at 0.0000 0.0000 0.5000; neighbours 2 Cr at 1.94 Å, 4 La at 2.76 Å
O ×2 at 0.7500 0.5000 0.9358; neighbours 2 Ti at 1.96 Å, 4 Ba at 2.78–2.83 Å
O ×2 at 0.7500 0.5000 0.1949; neighbours 2 Ti at 1.96 Å, 1 La at 2.72 Å, 3 Ba at 2.78–2.89 Å
O ×2 at 0.2500 0.5000 0.3214; neighbours 2 Cr at 1.96 Å, 3 La at 2.58–2.78 Å, 1 Ba at 2.85 Å
O ×2 at 0.7500 0.5000 0.4381; neighbours 2 Cr at 1.96 Å, 4 La at 2.65–2.78 Å
Volume 120.2 Å³ per formula unit, formation energy −32.83 eV per formula unit

LuThFe6
Space group R3m (No. 160), 72 atoms in the conventional cell
Cell: a = 5.124 Å, c = 49.174 Å
Lu ×3 at 0.3333 0.6667 0.0948; neighbours 12 Fe at 2.95–3.01 Å, 3 Lu at 3.17 Å, 1 Th at 3.45 Å
Lu ×3 at 0.6667 0.3333 0.2633; neighbours 12 Fe at 2.94–3.11 Å, 4 Th at 3.21–3.48 Å
Lu ×3 at 0.0000 0.0000 0.0715; neighbours 12 Fe at 2.95–3.01 Å, 3 Lu at 3.17 Å, 1 Th at 3.48 Å
Th ×3 at 0.3333 0.6667 0.2378; neighbours 12 Fe at 2.96–3.08 Å, 3 Lu at 3.21 Å, 7 Th at 3.58–5.12 Å
Th ×3 at 0.0000 0.0000 0.0008; neighbours 18 Fe at 2.96–3.28 Å, 2 Lu at 3.48 Å, 6 Th at 5.12 Å
Th ×3 at 0.3333 0.6667 0.1649; neighbours 18 Fe at 2.96–3.31 Å, 1 Lu at 3.45 Å, 7 Th at 3.58–5.12 Å
Fe ×9 at 0.8335 0.6670 0.1246; neighbours 7 Fe at 2.51–2.56 Å, 3 Lu at 2.95–3.00 Å, 2 Th at 3.24 Å
Fe ×9 at 0.1663 0.3326 0.2926; neighbours 7 Fe at 2.50–2.57 Å, 2 Lu at 2.94 Å, 3 Th at 3.08–3.28 Å
Fe ×9 at 0.4999 0.9997 0.0420; neighbours 7 Fe at 2.51–2.56 Å, 3 Lu at 2.95–2.99 Å, 2 Th at 3.27 Å
Fe ×9 at 0.8334 0.6668 0.2076; neighbours 7 Fe at 2.51–2.58 Å, 4 Th at 2.96–3.31 Å, 1 Lu at 3.11 Å
Fe ×3 at 0.3333 0.6667 0.0008; neighbours 9 Fe at 2.51–2.96 Å, 3 Th at 2.96 Å
Fe ×3 at 0.6667 0.3333 0.1663; neighbours 9 Fe at 2.51–2.96 Å, 3 Th at 2.96 Å
Fe ×3 at 0.0000 0.0000 0.1660; neighbours 9 Fe at 2.52–2.96 Å, 3 Th at 2.96 Å
Fe ×3 at 0.6667 0.3333 0.0004; neighbours 9 Fe at 2.50–2.96 Å, 3 Th at 2.96 Å
Fe ×3 at 0.6667 0.3333 0.0832; neighbours 6 Fe at 2.51 Å, 6 Lu at 3.01 Å
Fe ×3 at 0.0000 0.0000 0.2507; neighbours 6 Fe at 2.54–2.58 Å, 3 Lu at 3.02 Å, 3 Th at 3.03 Å
Volume 124.2 Å³ per formula unit, formation energy −0.57 eV per formula unit

Bi5Ge3N9
Space group P2_1/c (No. 14), 68 atoms in the conventional cell
Cell: a = 8.019 Å, b = 16.303 Å, c = 11.130 Å, β = 132.82 °
Ge ×4 at 0.9472 0.0222 0.7165; neighbours 4 N at 1.80–1.93 Å
Ge ×4 at 0.0588 0.7709 0.2914; neighbours 4 N at 1.80–1.90 Å
Ge ×4 at 0.4184 0.7521 0.7248; neighbours 4 N at 1.85–1.88 Å
Bi ×4 at 0.4562 0.8693 0.9583; neighbours 4 N at 2.24–2.61 Å
Bi ×4 at 0.0134 0.8971 0.5363; neighbours 5 N at 2.22–2.86 Å
Bi ×4 at 0.0676 0.1329 0.0536; neighbours 4 N at 2.18–2.77 Å
Bi ×4 at 0.5397 0.6396 0.0420; neighbours 4 N at 2.15–2.74 Å
Bi ×4 at 0.4674 0.9700 0.2393; neighbours 3 N at 2.20–2.25 Å
N ×4 at 0.8313 0.7090 0.2423; neighbours 1 Ge at 1.81 Å, 2 Bi at 2.15–2.20 Å
N ×4 at 0.9706 0.8737 0.2132; neighbours 2 Ge at 1.80 Å, 1 Bi at 2.77 Å
N ×4 at 0.1859 0.9591 0.7730; neighbours 1 Ge at 1.86 Å, 2 Bi at 2.22–2.24 Å
N ×4 at 0.3189 0.7442 0.0174; neighbours 2 Ge at 1.86–1.90 Å, 2 Bi at 2.34–2.61 Å
N ×4 at 0.8014 0.2165 0.2700; neighbours 2 Ge at 1.87 Å, 2 Bi at 2.36–2.44 Å
N ×4 at 0.5549 0.8429 0.3456; neighbours 1 Ge at 1.85 Å, 3 Bi at 2.25–2.86 Å
N ×4 at 0.4188 0.1504 0.1697; neighbours 1 Ge at 1.88 Å, 2 Bi at 2.18–2.25 Å
N ×4 at 0.7776 0.0068 0.4871; neighbours 1 Ge at 1.93 Å, 3 Bi at 2.20–2.43 Å
N ×4 at 0.1965 0.0223 0.2204; neighbours 1 Ge at 1.86 Å, 3 Bi at 2.21–2.74 Å
Volume 266.8 Å³ per formula unit, formation energy 9.23 eV per formula unit